Crystal structures (calculated, ±0.03 eV/atom)

### NdSmO2
Space group I4_1/amd (No. 141), 16 atoms in the conventional cell, origin choice 2
Cell: a = 4.941 Å, c = 9.883 Å
Nd ×4 at 0.5000 0.7500 0.3750; neighbours 6 O at 2.47 Å
Sm ×4 at 0.5000 0.7500 0.8750; neighbours 6 O at 2.46 Å
O ×8 at 0.5000 0.7500 0.6263; neighbours 3 Sm at 2.46 Å, 3 Nd at 2.47 Å
Volume 60.3 Å³ per formula unit, formation energy -3.119 eV/atom
Same arrangement of atoms: CuGaSe2, NaTlO2, U2PS, TiNbN2

### SrNd2O4
Space group Fd-3m (No. 227), 56 atoms in the conventional cell, origin choice 2
Cell: a = 10.059 Å
Sr ×8 at 0.6250 0.6250 0.1250; neighbours 4 O at 2.44 Å
Nd ×16 at 0.7500 0.2500 0.0000; neighbours 6 O at 2.37 Å
O ×32 at 0.7653 0.7653 0.2653; neighbours 3 Nd at 2.37 Å, 1 Sr at 2.44 Å
Volume 127.2 Å³ per formula unit, formation energy -3.503 eV/atom
Same arrangement of atoms: NiAl2O4, CdEr2S4, CuRh2O4, LiNi2S4